## Polymorphs of BaSr2I6 (calculated, from a machine-learned potential, ±6 kJ/mol)

A) P2_1/c, 391.4 Å³ per formula unit, energy above the lowest 55.1 kJ/mol; a = 7.982 Å, b = 8.220 Å, c = 13.395 Å, β = 117.0 °
   Ba: 6 I at 3.35–3.41 Å
   Sr: 7 I at 3.29–3.70 Å
   I: 2 to 3 Sr at 3.29–3.70 Å, 1 Ba at 3.35–3.41 Å
B) P4_2/mnm, 447.0 Å³ per formula unit, energy above the lowest 39.4 kJ/mol; a = 7.720 Å, c = 14.999 Å
   Ba: 6 I at 3.38–3.41 Å
   Sr: 6 I at 3.25 Å
   I: 2 Sr at 3.25 Å, 1 Ba at 3.38–3.41 Å
C) P-1, 389.1 Å³ per formula unit, energy above the lowest 0.0 kJ/mol; a = 8.275 Å, b = 8.365 Å, c = 11.930 Å, α = 93.7 °, β = 100.4 °, γ = 105.3 °
   Ba: 7 I at 3.38–3.51 Å
   Sr: 7 I at 3.25–3.49 Å
   I: 1 to 4 Sr at 3.25–3.49 Å, 0 to 2 Ba at 3.38–3.51 Å

* * *

## Polymorphs of BaSr4Fe5O15 (±4 kcal/mol)

A) P4/mmm, 283.5 Å³ per formula unit, energy above the lowest 0.0 kcal/mol; a = 3.842 Å, c = 19.207 Å
   Ba: 12 O at 2.72–2.79 Å
   Sr: 12 O at 2.68–2.72 Å
   Fe: 6 O at 1.87–1.98 Å
   O: 2 Fe at 1.87–1.98 Å, 0 to 4 Ba at 2.72–2.79 Å, 0 to 4 Sr at 2.68–2.72 Å

B) Cmmm, 283.4 Å³ per formula unit, energy above the lowest 0.7 kcal/mol; a = 5.436 Å, b = 27.166 Å, c = 3.839 Å
   Ba: 12 O at 2.72–2.79 Å
   Sr: 12 O at 2.65–2.74 Å
   Fe: 6 O at 1.91–1.95 Å
   O: 2 Fe at 1.91–1.95 Å, 2 to 4 Sr at 2.65–2.74 Å, 0 to 2 Ba at 2.72–2.79 Å

* * *

## Polymorphs of BaSrCe2O6 (±7 meV/atom)

1) P4/mmm, 170.4 Å³ per formula unit, relative energy 109 meV/atom; a = 4.400 Å, c = 8.798 Å
   Ba (0.500, 0.500, 0.000): 12 O at 3.11–3.15 Å
   Sr (0.500, 0.500, 0.500): 12 O at 3.07–3.11 Å
   Ce (0.000, 0.000, 0.747): 6 O at 2.18–2.22 Å
   O (0.500, 0.000, 0.744): 2 Ce at 2.20 Å, 2 Sr at 3.07 Å, 2 Ba at 3.15 Å
   O (0.000, 0.000, 0.500): 2 Ce at 2.18 Å, 4 Sr at 3.11 Å
   O (0.000, 0.000, 0.000): 2 Ce at 2.22 Å, 4 Ba at 3.11 Å

2) P2_1/m, 162.7 Å³ per formula unit, relative energy 0 meV/atom; a = 6.096 Å, b = 8.658 Å, c = 6.166 Å, β = 90.1 °
   Ba (0.993, 0.750, 0.034): 10 O at 2.65–3.53 Å
   Sr (0.490, 0.250, 0.462): 8 O at 2.52–3.12 Å
   Ce (0.000, 0.000, 0.500): 6 O at 2.23–2.25 Å
   Ce (0.500, 0.000, 0.000): 6 O at 2.22–2.26 Å
   O (0.581, 0.250, 0.048): 2 Ce at 2.24 Å, 1 Sr at 2.61 Å, 2 Ba at 2.65–3.53 Å
   O (0.100, 0.750, 0.486): 2 Ce at 2.25 Å, 1 Sr at 2.52 Å, 2 Ba at 2.86–3.44 Å
   O (0.791, 0.959, 0.791): 2 Ce at 2.22 Å, 2 Ba at 2.65–3.04 Å, 1 Sr at 2.94 Å
   O (0.295, 0.055, 0.704): 2 Ce at 2.25 Å, 2 Sr at 2.55–3.12 Å, 1 Ba at 2.92 Å

3) Cmmm, 164.3 Å³ per formula unit, relative energy 39 meV/atom; a = 8.570 Å, b = 8.636 Å, c = 4.441 Å
   Ba (0.000, 0.000, 0.500): 12 O at 2.73–3.54 Å
   Sr (0.000, 0.500, 0.500): 8 O at 2.70–3.04 Å
   Ce (0.250, 0.250, 0.000): 6 O at 2.22–2.24 Å
   O (0.750, 0.750, 0.500): 2 Ce at 2.22 Å, 2 Ba at 3.04 Å, 2 Sr at 3.04 Å
   O (0.179, 0.500, 0.000): 2 Ce at 2.24 Å, 2 Sr at 2.70 Å, 2 Ba at 3.54 Å
   O (0.000, 0.816, 0.000): 2 Ce at 2.22 Å, 2 Ba at 2.73 Å

* * *

## Polymorphs of BaSrCeBiO6

A) F-43m, 165.9 Å³ per formula unit, relative energy 116 meV/atom; a = 8.722 Å
   Ba: 12 O at 3.08 Å
   Sr: 12 O at 3.08 Å
   Ce: 6 O at 2.19 Å
   Bi: 6 O at 2.17 Å
   O: 1 Bi at 2.17 Å, 1 Ce at 2.19 Å, 2 Sr at 3.08 Å, 2 Ba at 3.08 Å
B) P-1, 160.9 Å³ per formula unit, relative energy 0 meV/atom; a = 6.049 Å, b = 6.168 Å, c = 8.622 Å, α = 89.9 °, β = 90.0 °, γ = 89.8 °
   Ba: 10 O at 2.59–3.47 Å
   Sr: 8 O at 2.48–3.18 Å
   Ce: 6 O at 2.11–2.37 Å
   Bi: 6 O at 2.10–2.34 Å
   O: 1 Bi at 2.10–2.34 Å, 1 Ce at 2.11–2.37 Å, 1 to 2 Ba at 2.59–3.47 Å, 1 to 2 Sr at 2.48–3.18 Å

* * *

## Polymorphs of BaSrCeHfO6

a) P222, 152.0 Å³ per formula unit, energy above the lowest 5 meV/atom
   Ba: 12 O at 2.71–3.47 Å
   Sr: 8 to 12 O at 2.52–3.28 Å
   Ce: 6 O at 2.20–2.24 Å
   Hf: 6 O at 2.07–2.10 Å
   O: 1 Hf at 2.07–2.10 Å, 1 Ce at 2.20–2.24 Å, 1 to 3 Ba at 2.71–3.47 Å, 1 to 2 Sr at 2.52–3.28 Å

b) P-1, 151.5 Å³ per formula unit, energy above the lowest 0 meV/atom
   Ba: 12 O at 2.68–3.58 Å
   Sr: 8 O at 2.55–3.08 Å
   Ce: 6 O at 2.22–2.24 Å
   Hf: 6 O at 2.08–2.10 Å
   O: 1 Hf at 2.08–2.10 Å, 1 Ce at 2.22–2.24 Å, 1 to 2 Sr at 2.55–3.08 Å, 2 Ba at 2.68–3.58 Å

c) F-43m, 155.6 Å³ per formula unit, energy above the lowest 49 meV/atom
   Ba: 12 O at 3.02 Å
   Sr: 12 O at 3.02 Å
   Ce: 6 O at 2.20 Å
   Hf: 6 O at 2.07 Å
   O: 1 Hf at 2.07 Å, 1 Ce at 2.20 Å, 2 Sr at 3.02 Å, 2 Ba at 3.02 Å

* * *

## Polymorphs of BaSrDyBiO6 (±1.5 kcal/mol)

A) F-43m, 154.2 Å³ per formula unit, energy above the lowest 8.3 kcal/mol
   Ba: 12 O at 3.01 Å
   Sr: 12 O at 3.01 Å
   Dy: 6 O at 2.19 Å
   Bi: 6 O at 2.06 Å
   O: 1 Bi at 2.06 Å, 1 Dy at 2.19 Å, 2 Sr at 3.01 Å, 2 Ba at 3.01 Å
B) P222, 152.1 Å³ per formula unit, energy above the lowest 0.0 kcal/mol
   Ba: 12 O at 2.71–3.45 Å
   Sr: 8 to 12 O at 2.53–3.37 Å
   Dy: 6 O at 2.20–2.24 Å
   Bi: 6 O at 2.07–2.09 Å
   O: 1 Bi at 2.07–2.09 Å, 1 Dy at 2.20–2.24 Å, 1 to 3 Ba at 2.71–3.45 Å, 1 to 3 Sr at 2.53–3.37 Å